Relaxed crystal structures (computed, ±0.05 eV per atom)

WSb3
Space group Fm-3m (No. 225), 16 atoms in the conventional cell
Cell: a = 7.002 Å
Sb ×8 at 0.2500 0.7500 0.2500; neighbours 4 W at 3.03 Å, 4 Sb at 3.03 Å
Sb ×4 at 0.0000 0.5000 0.0000; neighbours 8 Sb at 3.03 Å, 6 W at 3.50 Å
W ×4 at 0.5000 0.0000 0.5000; neighbours 14 Sb at 3.03–3.50 Å
Volume 85.8 Å³ per formula unit, formation energy 3.06 eV per formula unit
Same arrangement of atoms: Na3La, Li3Ag, NaHg3

YSb2
Space group I4/mmm (No. 139), 6 atoms in the conventional cell
Cell: a = 4.484 Å, c = 8.932 Å
Y ×2 at 0.0000 0.0000 0.0000; neighbours 8 Sb at 3.16 Å, 4 Y at 4.48 Å
Sb ×4 at 0.5000 0.0000 0.2500; neighbours 4 Y at 3.16 Å, 4 Sb at 3.17 Å
Volume 89.8 Å³ per formula unit, formation energy -2.19 eV per formula unit
Same arrangement of atoms: ErPd2

Y3Sb
Space group P6_3/mmc (No. 194), 8 atoms in the conventional cell
Cell: a = 6.792 Å, c = 5.434 Å
Y ×6 at 0.1708 0.8292 0.2500; neighbours 12 Y at 3.31–4.73 Å, 4 Sb at 3.32–3.40 Å
Sb ×2 at 0.3333 0.6667 0.7500; neighbours 12 Y at 3.32–3.40 Å
Volume 108.5 Å³ per formula unit, formation energy -2.06 eV per formula unit
Same arrangement of atoms: Tm3Al

Y4Sb3
Space group I-43d (No. 220), 28 atoms in the conventional cell
Cell: a = 9.098 Å
Y ×16 at 0.1776 0.8224 0.3224; neighbours 6 Sb at 3.04–3.26 Å, 11 Y at 3.49–4.36 Å
Sb ×12 at 0.8750 0.0000 0.2500; neighbours 8 Y at 3.04–3.26 Å
Volume 188.3 Å³ per formula unit, formation energy -8.45 eV per formula unit
Same arrangement of atoms: Ti4P3, Sr4Bi3, Ce4Ge3, Ce4Bi3